Relaxed crystal structure (computed, from a machine-learned potential, ±0.03 eV per atom)

### VPO5
Space group P4/n (No. 85), 14 atoms in the conventional cell, origin choice 2
Cell: a = 6.155 Å, c = 4.264 Å
V ×2 at 0.7500 0.7500 0.3815
P ×2 at 0.7500 0.2500 0.5000
O ×2 at 0.2500 0.2500 0.2499
O ×8 at 0.9511 0.2645 0.7109
Volume 80.8 Å³ per formula unit, formation energy -16.81 eV per formula unit